Pb fluorides (computed, machine-learned potential, ±0.03 eV per atom of the compound)

compound  F per Pb  formation energy per Pb (eV)  formation energy per F (eV)
PbF2      2.00      -6.96                         -3.48
PbF3      3.00      -8.42                         -2.81
PbF4      4.00      -9.35                         -2.34

2 PbF2 + F2 -> 2 PbF3: -2.91 ± 0.16 eV, or -1.46 per F
2 PbF3 + F2 → 2 PbF4: -1.86 ± 0.2 eV, or -0.93 per F

Mixtures of solids and their lowest-energy products at 0 K

PbF4 + TaF5: no products of lower energy found
3 UO3 + 2 In -> In2O3 + 3 UO2   −113 ± 6 kcal/mol
Cs2S + 2 K -> 2 Cs + K2S   0 ± 4 kcal/mol
TiS2 + 4 Cs -> Ti + 2 Cs2S   −75 ± 6 kcal/mol
CO2 + Re -> C + ReO2   −5 ± 1.8 kcal/mol
Na2O + ThO2: no products of lower energy found
Hg2F2 + Ag: no products of lower energy found
Gd2S3 + 2 Ce -> Gd + 2 CeS + GdS   −49 ± 6 kcal/mol

PbF2 + W: no products of lower energy found
Np2O5 + NiO: no products of lower energy found
GeS2 + Yb2S3: no products of lower energy found